# Crystal structures (calculated, from a machine-learned potential, ±3 kJ/mol per atom)

### Li4V3P8O29
Space group P1 (No. 1), 88 atoms in the conventional cell
Cell: a = 9.503 Å, b = 9.588 Å, c = 14.328 Å, α = 89.58 °, β = 88.32 °, γ = 60.37 °
Li: neighbours 3 to 4 O at 1.81–2.39 Å
V: neighbours 6 O at 1.72–2.03 Å
P: neighbours 4 O at 1.46–1.64 Å
O: neighbours 1 to 2 P at 1.46–1.64 Å, 0 to 2 Li at 1.81–2.39 Å, 0 to 1 V at 1.72–2.03 Å
Volume 567.2 Å³ per formula unit, formation energy -10284 kJ/mol

---

### Li7V3P8O29
Space group P1 (No. 1), 94 atoms in the conventional cell
Cell: a = 9.608 Å, b = 9.657 Å, c = 13.632 Å, α = 90.57 °, β = 90.59 °, γ = 119.75 °
Li: neighbours 3 to 4 O at 1.81–2.49 Å
V: neighbours 6 O at 1.79–2.07 Å
P: neighbours 4 O at 1.47–1.60 Å
O: neighbours 1 to 2 P at 1.47–1.60 Å, 0 to 2 Li at 1.81–2.49 Å, 0 to 1 V at 1.79–2.07 Å
Volume 549.0 Å³ per formula unit, formation energy -11681 kJ/mol

---

### Li4V3P8O29
Space group Cc (No. 9), 176 atoms in the conventional cell
Cell: a = 16.370 Å, b = 9.617 Å, c = 14.076 Å, β = 92.75 °
Li ×4; neighbours 4 O at 1.86–2.01 Å
Li ×4; neighbours 4 O at 1.93–2.22 Å
Li ×4; neighbours 4 O at 1.92–2.13 Å
Li ×4; neighbours 4 O at 1.92–2.27 Å
V ×4; neighbours 6 O at 1.76–1.99 Å
V ×4; neighbours 6 O at 1.81–1.89 Å
V ×4; neighbours 6 O at 1.74–2.09 Å
P ×4; neighbours 4 O at 1.48–1.58 Å
P ×4; neighbours 4 O at 1.47–1.60 Å
P ×4; neighbours 4 O at 1.47–1.57 Å
P ×4; neighbours 4 O at 1.47–1.59 Å
P ×4; neighbours 4 O at 1.49–1.60 Å
P ×4; neighbours 4 O at 1.46–1.61 Å
P ×4; neighbours 4 O at 1.46–1.62 Å
P ×4; neighbours 4 O at 1.47–1.60 Å
O ×4; neighbours 1 P at 1.46 Å, 1 Li at 1.92 Å
O ×4; neighbours 1 P at 1.52 Å, 1 V at 1.89 Å
O ×4; neighbours 1 P at 1.56 Å, 1 V at 1.83 Å
O ×4; neighbours 1 P at 1.57 Å, 1 V at 1.81 Å
O ×4; neighbours 1 P at 1.56 Å, 1 V at 1.82 Å
O ×4; neighbours 1 P at 1.47 Å, 2 Li at 1.93–2.27 Å
O ×4; neighbours 1 P at 1.55 Å, 1 V at 1.80 Å
O ×4; neighbours 1 P at 1.52 Å, 1 Li at 2.01 Å, 1 V at 2.09 Å
O ×4; neighbours 1 P at 1.47 Å, 1 Li at 1.93 Å
O ×4; neighbours 1 P at 1.57 Å, 1 V at 1.76 Å
O ×4; neighbours 1 P at 1.52 Å, 1 V at 1.99 Å, 1 Li at 2.04 Å
O ×4; neighbours 2 P at 1.59 Å
O ×4; neighbours 1 P at 1.49 Å, 2 Li at 1.94–1.98 Å
O ×4; neighbours 1 P at 1.47 Å, 2 Li at 1.95 Å
O ×4; neighbours 1 P at 1.51 Å, 1 V at 1.92 Å
O ×4; neighbours 1 P at 1.52 Å, 1 V at 1.96 Å, 1 Li at 2.22 Å
O ×4; neighbours 2 P at 1.58–1.61 Å
O ×4; neighbours 1 P at 1.48 Å, 2 Li at 1.92–1.98 Å
O ×4; neighbours 1 P at 1.53 Å, 1 V at 1.86 Å
O ×4; neighbours 1 P at 1.52 Å, 1 V at 1.87 Å
O ×4; neighbours 1 P at 1.55 Å, 1 V at 1.89 Å, 1 Li at 2.13 Å
O ×4; neighbours 1 P at 1.53 Å, 1 V at 1.89 Å
O ×4; neighbours 1 P at 1.57 Å, 1 V at 1.82 Å
O ×4; neighbours 1 P at 1.46 Å
O ×4; neighbours 1 P at 1.55 Å, 1 V at 1.85 Å
O ×4; neighbours 1 P at 1.62 Å, 1 V at 1.74 Å
O ×4; neighbours 1 P at 1.53 Å, 1 Li at 1.95 Å, 1 V at 1.95 Å
O ×4; neighbours 1 P at 1.47 Å, 1 Li at 1.86 Å
O ×4; neighbours 2 P at 1.60 Å
Volume 553.3 Å³ per formula unit, formation energy -10271 kJ/mol

---

### Li6V3P8O29
Space group P1 (No. 1), 92 atoms in the conventional cell
Cell: a = 9.612 Å, b = 9.622 Å, c = 13.773 Å, α = 88.40 °, β = 89.44 °, γ = 60.07 °
Li: neighbours 3 to 5 O at 1.80–2.43 Å
V: neighbours 6 O at 1.78–2.02 Å
P: neighbours 4 O at 1.46–1.61 Å
O: neighbours 1 to 2 P at 1.46–1.61 Å, 0 to 2 Li at 1.80–2.43 Å, 0 to 1 V at 1.78–2.02 Å
Volume 551.7 Å³ per formula unit, formation energy -11225 kJ/mol